## Crystal structures (calculated, ±5 kJ/mol per atom)

### SrH10PS3O5
Space group P-1 (No. 2), 80 atoms in the conventional cell
Cell: a = 8.237 Å, b = 9.136 Å, c = 12.712 Å, α = 92.32 °, β = 101.61 °, γ = 92.38 °
Sr ×2 at 0.0002 0.5041 0.3249
Sr ×2 at 0.4856 0.9929 0.8215
P ×2 at 0.1057 0.4251 0.0128
P ×2 at 0.4543 0.1127 0.4980
H ×2 at 0.6547 0.6391 0.3448
H ×2 at 0.7071 0.5372 0.4368
H ×2 at 0.8956 0.1537 0.2651
H ×2 at 0.9306 0.2409 0.1679
H ×2 at 0.6271 0.5949 0.5991
H ×2 at 0.6318 0.4250 0.5880
H ×2 at 0.1540 0.8193 0.3067
H ×2 at 0.0466 0.7755 0.1949
H ×2 at 0.0217 0.2594 0.4909
H ×2 at 0.8316 0.2828 0.4638
H ×2 at 0.6018 0.3298 0.1047
H ×2 at 0.4410 0.3320 0.1489
H ×2 at 0.5365 0.6951 0.0784
H ×2 at 0.6272 0.3234 0.8825
H ×2 at 0.8436 0.8797 0.8488
H ×2 at 0.7889 0.9135 0.7285
H ×2 at 0.8925 0.9050 0.2812
H ×2 at 0.8032 0.9714 0.3661
H ×2 at 0.7480 0.0906 0.0171
H ×2 at 0.7752 0.9253 0.0258
S ×2 at 0.7646 0.5414 0.1027
S ×2 at 0.2337 0.4778 0.1628
S ×2 at 0.0009 0.2174 0.9953
S ×2 at 0.4501 0.7824 0.6140
S ×2 at 0.2049 0.0831 0.4614
S ×2 at 0.5470 0.2041 0.6473
O ×2 at 0.7290 0.5610 0.3669
O ×2 at 0.9277 0.2503 0.2438
O ×2 at 0.3079 0.4842 0.4224
O ×2 at 0.0460 0.7750 0.2717
O ×2 at 0.0599 0.6654 0.5131
O ×2 at 0.5206 0.2661 0.1285
O ×2 at 0.5525 0.2492 0.9030
O ×2 at 0.7785 0.9449 0.8007
O ×2 at 0.1884 0.0225 0.7094
O ×2 at 0.3091 0.0023 0.9750
Volume 233.8 Å³ per formula unit, formation energy -2268 kJ/mol

### H3Sb2P3O9
Space group P-1 (No. 2), 34 atoms in the conventional cell
Cell: a = 7.175 Å, b = 8.289 Å, c = 9.107 Å, α = 66.28 °, β = 79.25 °, γ = 68.53 °
Sb ×2 at 0.0047 0.4954 0.7296
Sb ×2 at 0.3167 0.8421 0.4197
P ×2 at 0.2374 0.1112 0.6398
P ×2 at 0.2289 0.2184 0.0604
P ×2 at 0.4536 0.5001 0.2609
H ×2 at 0.1536 0.0134 0.7822
H ×2 at 0.4297 0.1558 0.0132
H ×2 at 0.5191 0.5072 0.1057
O ×2 at 0.2065 0.0577 0.5064
O ×2 at 0.4574 0.0559 0.6764
O ×2 at 0.1285 0.3196 0.5934
O ×2 at 0.1785 0.0618 0.2014
O ×2 at 0.1959 0.3942 0.0908
O ×2 at 0.1076 0.2612 0.9173
O ×2 at 0.2228 0.5914 0.2599
O ×2 at 0.5123 0.2947 0.3680
O ×2 at 0.5429 0.6139 0.3035
Volume 230.5 Å³ per formula unit, formation energy -2762 kJ/mol

### ScH6P3O12
Space group R3c (No. 161), 132 atoms in the conventional cell
Cell: a = 8.261 Å, c = 25.958 Å
Sc ×6 at 0.6667 0.3333 0.2509
P ×18 at 0.6531 0.9978 0.1685
H ×18 at 0.7369 0.7901 0.1802
H ×18 at 0.6501 0.8192 0.2707
O ×18 at 0.6083 0.1029 0.2069
O ×18 at 0.5074 0.8957 0.1287
O ×18 at 0.6975 0.8628 0.2012
O ×18 at 0.8457 0.1321 0.1407
Volume 255.7 Å³ per formula unit, formation energy -4570 kJ/mol

### HSiPO5
Space group P2_1/c (No. 14), 32 atoms in the conventional cell
Cell: a = 6.823 Å, b = 6.852 Å, c = 6.854 Å, β = 120.10 °
Si ×4 at 0.2511 0.7494 0.7509
P ×4 at 0.2492 0.1215 0.9991
H ×4 at 0.2691 0.9758 0.5104
O ×4 at 0.2563 0.9916 0.8223
O ×4 at 0.2530 0.8346 0.5020
O ×4 at 0.0459 0.2569 0.8950
O ×4 at 0.4498 0.2607 0.1015
O ×4 at 0.2473 0.9928 0.1794
Volume 69.3 Å³ per formula unit, formation energy -1905 kJ/mol

### SmHP4O12
Space group P-1 (No. 2), 36 atoms in the conventional cell
Cell: a = 7.107 Å, b = 8.544 Å, c = 8.842 Å, α = 98.93 °, β = 112.29 °, γ = 107.32 °
Sm ×2 at 0.0935 0.2634 0.2598
P ×2 at 0.6147 0.2848 0.5816
P ×2 at 0.0773 0.3839 0.6594
P ×2 at 0.2140 0.1923 0.8953
P ×2 at 0.5741 0.1270 0.8462
H ×2 at 0.4821 0.8552 0.7565
O ×2 at 0.6833 0.4563 0.6999
O ×2 at 0.4413 0.2317 0.4020
O ×2 at 0.5352 0.1381 0.6620
O ×2 at 0.8223 0.2577 0.5729
O ×2 at 0.1028 0.5664 0.6977
O ×2 at 0.1725 0.3192 0.5528
O ×2 at 0.1711 0.3507 0.8411
O ×2 at 0.0542 0.0265 0.7615
O ×2 at 0.2436 0.2147 0.0728
O ×2 at 0.4544 0.2306 0.9043
O ×2 at 0.8086 0.1934 0.9700
O ×2 at 0.4358 0.9358 0.8124
Volume 225.9 Å³ per formula unit, formation energy -4531 kJ/mol

### SmH9P2O11
Space group P2_1/c (No. 14), 92 atoms in the conventional cell
Cell: a = 6.572 Å, b = 11.508 Å, c = 13.155 Å, β = 117.86 °
Sm ×4 at 0.9208 0.9125 0.6654
P ×4 at 0.3982 0.0462 0.6449
P ×4 at 0.8207 0.1286 0.8413
H ×4 at 0.7417 0.9855 0.9263
H ×4 at 0.9562 0.1334 0.5451
H ×4 at 0.6925 0.1116 0.4985
H ×4 at 0.1806 0.7535 0.8766
H ×4 at 0.1955 0.8782 0.9222
H ×4 at 0.7932 0.6571 0.6868
H ×4 at 0.6236 0.7344 0.7093
H ×4 at 0.7303 0.7885 0.9403
H ×4 at 0.4998 0.8518 0.8685
O ×4 at 0.5415 0.9566 0.6231
O ×4 at 0.2676 0.9978 0.7034
O ×4 at 0.2431 0.1153 0.5379
O ×4 at 0.7736 0.0717 0.9364
O ×4 at 0.9656 0.0510 0.8097
O ×4 at 0.9044 0.2492 0.8775
O ×4 at 0.5726 0.1426 0.7311
O ×4 at 0.8393 0.1171 0.5692
O ×4 at 0.1910 0.8348 0.8577
O ×4 at 0.7293 0.7348 0.6774
O ×4 at 0.6642 0.8576 0.8946
Volume 219.9 Å³ per formula unit, formation energy -4227 kJ/mol